## Crystal structure (calculated, machine-learned potential, ±0.03 eV/atom)

### NaSmV4O12
Space group P1 (No. 1), 18 atoms in the conventional cell
Cell: a = 5.009 Å, b = 5.049 Å, c = 8.960 Å, α = 89.87 °, β = 87.73 °, γ = 85.03 °
Na ×1 at 0.4667 0.5188 0.4709; neighbours 8 O at 2.28–2.72 Å
Sm ×1 at 0.9826 0.0153 0.9612; neighbours 10 O at 2.28–3.23 Å
V ×1 at 0.4928 0.9812 0.7041; neighbours 5 O at 1.62–2.17 Å
V ×1 at 0.4656 0.9862 0.2234; neighbours 5 O at 1.65–2.17 Å
V ×1 at 0.9712 0.4732 0.7157; neighbours 5 O at 1.61–2.16 Å
V ×1 at 0.9847 0.4796 0.2111; neighbours 5 O at 1.68–2.19 Å
O ×1 at 0.2201 0.8037 0.2738; neighbours 2 V at 1.65–2.19 Å, 1 Na at 2.56 Å, 1 Sm at 3.23 Å
O ×1 at 0.3013 0.7210 0.7168; neighbours 2 V at 1.69–2.16 Å, 1 Na at 2.51 Å, 1 Sm at 2.98 Å
O ×1 at 0.7269 0.2864 0.7890; neighbours 2 V at 1.72–2.17 Å, 1 Sm at 2.40 Å
O ×1 at 0.8264 0.1919 0.1961; neighbours 2 V at 1.72–2.17 Å, 1 Sm at 2.36 Å
O ×1 at 0.2335 0.2274 0.7839; neighbours 2 V at 1.84 Å, 1 Sm at 2.31 Å
O ×1 at 0.3042 0.3065 0.2743; neighbours 2 V at 1.80–1.86 Å, 1 Na at 2.28 Å
O ×1 at 0.8031 0.7977 0.7724; neighbours 2 V at 1.84–1.86 Å, 1 Sm at 2.28 Å
O ×1 at 0.7315 0.7065 0.2791; neighbours 2 V at 1.73–1.93 Å, 1 Na at 2.37 Å
O ×1 at 0.5355 0.0366 0.5267; neighbours 1 V at 1.62 Å, 2 Na at 2.48–2.72 Å
O ×1 at 0.4608 0.9723 0.0353; neighbours 1 V at 1.69 Å, 2 Sm at 2.50–2.70 Å
O ×1 at 0.9563 0.4493 0.5371; neighbours 1 V at 1.61 Å, 2 Na at 2.54–2.65 Å
O ×1 at 0.0367 0.5464 0.0289; neighbours 1 V at 1.68 Å, 2 Sm at 2.44–2.79 Å
Volume 225.6 Å³ per formula unit, formation energy -2.531 eV/atom